## Polymorphs of K4Ag2Sn3S9O2 (computed, ±7 meV/atom)

1) P2_1/m, 521.8 Å³ per formula unit, relative energy 74 meV/atom; a = 7.680 Å, b = 25.067 Å, c = 11.073 Å, β = 101.7 °
   K: 2 to 6 S at 3.05–3.54 Å, 0 to 3 O at 2.50–3.45 Å
   Ag: 0 to 2 O at 2.04–2.11 Å, 3 S at 2.34–3.16 Å
   Sn: 3 to 4 S at 2.33–2.71 Å
   S: 0 to 2 Sn at 2.33–2.71 Å, 0 to 4 K at 3.05–3.54 Å, 0 to 2 Ag at 2.34–3.16 Å, 0 to 1 O at 1.64–1.72 Å
   O: 0 to 2 S at 1.64–1.72 Å, 2 to 3 K at 2.50–3.45 Å, 0 to 2 Ag at 2.04–2.11 Å
2) P2_1, 526.9 Å³ per formula unit, relative energy 0 meV/atom; a = 7.617 Å, b = 26.846 Å, c = 10.569 Å, β = 102.8 °
   K: 3 to 7 S at 3.07–3.78 Å, 0 to 4 O at 2.62–3.28 Å
   Ag: 2 to 4 S at 2.38–2.59 Å, 0 to 1 O at 2.61–2.74 Å
   Sn: 4 S at 2.32–2.53 Å
   S: 1 to 2 Sn at 2.32–2.53 Å, 0 to 4 K at 3.07–3.78 Å, 0 to 2 Ag at 2.38–2.59 Å, 0 to 1 O at 1.53 Å
   O: 0 to 1 S at 1.53 Å, 2 to 3 K at 2.62–3.28 Å, 0 to 2 O at 1.35 Å, 0 to 1 Ag at 2.61–2.74 Å


## Polymorphs of Ag2Sr2MgO4 (±6 kJ/mol)

A) C2, 158.8 Å³ per formula unit, energy above the lowest 36.8 kJ/mol
   Sr: 4 O at 2.40–2.48 Å
   Mg: 4 O at 1.96–2.02 Å
   Ag: 2 O at 2.04–2.06 Å
   O: 1 Mg at 1.96–2.02 Å, 1 Ag at 2.04–2.06 Å, 2 Sr at 2.40–2.48 Å

B) P1, 162.6 Å³ per formula unit, energy above the lowest 0.0 kJ/mol
   Sr: 5 O at 2.35–2.91 Å
   Mg: 4 O at 1.96–2.06 Å
   Ag: 2 O at 2.03–2.09 Å
   O: 0 to 2 Mg at 1.96–2.06 Å, 1 Ag at 2.03–2.09 Å, 2 to 4 Sr at 2.35–2.91 Å


## Polymorphs of AgSrO2 (±3 kJ/mol)

1) C2/m, 60.7 Å³ per formula unit, energy above the lowest 0.0 kJ/mol
   Sr: 6 O at 2.50–2.56 Å
   Ag: 4 O at 2.10–2.74 Å
   Ag: 4 O at 2.03 Å
   O: 2 Ag at 2.03–2.74 Å, 4 Sr at 2.53–2.56 Å
   O: 2 Ag at 2.03–2.10 Å, 2 Sr at 2.50 Å

2) Pmma, 58.2 Å³ per formula unit, energy above the lowest 3.8 kJ/mol
   Sr: 8 O at 2.67 Å
   Ag: 4 O at 2.09 Å
   O: 2 Ag at 2.09 Å, 4 Sr at 2.67 Å
   O: 2 Ag at 2.09 Å, 4 Sr at 2.67 Å

3) P4/mmm, 58.2 Å³ per formula unit, energy above the lowest 3.8 kJ/mol
   Sr: 8 O at 2.67 Å
   Ag: 4 O at 2.09 Å
   O: 2 Ag at 2.09 Å, 4 Sr at 2.67 Å


## Crystal structure (±3 kJ/mol per atom)

Ag2SrV4O12
Space group P4/nbm (No. 125), 38 atoms in the conventional cell, origin choice 2
Cell: a = 10.591 Å, c = 4.953 Å
Sr ×2 at 0.7500 0.7500 0.5000; neighbours 8 O at 2.55 Å
V ×8 at 0.2500 0.9669 0.0000; neighbours 4 O at 1.65–1.80 Å
Ag ×4 at 0.5000 0.5000 0.5000; neighbours 6 O at 2.40–2.62 Å
O ×16 at 0.1826 0.0543 0.2358; neighbours 1 V at 1.65 Å, 1 Ag at 2.40 Å, 1 Sr at 2.55 Å
O ×8 at 0.1324 0.6324 0.1543; neighbours 2 V at 1.80 Å, 1 Ag at 2.62 Å
Volume 277.8 Å³ per formula unit, formation energy -4055 kJ/mol